## Relaxed crystal structures (calculated, machine-learned potential, ±0.05 eV/atom)

HfMoSi
Space group Pnma (No. 62), 12 atoms in the conventional cell
Cell: a = 6.893 Å, b = 3.481 Å, c = 8.161 Å
Hf ×4 at 0.0431 0.7500 0.8327; neighbours 5 Si at 2.72–2.89 Å, 6 Mo at 2.95–3.38 Å, 6 Hf at 3.29–3.70 Å
Si ×4 at 0.2577 0.7500 0.1373; neighbours 4 Mo at 2.50–2.67 Å, 5 Hf at 2.72–2.89 Å
Mo ×4 at 0.3651 0.2500 0.9375; neighbours 4 Si at 2.50–2.67 Å, 4 Mo at 2.74–3.48 Å, 6 Hf at 2.95–3.38 Å
Volume 49.0 Å³ per formula unit, formation energy -0.740 eV/atom

HfTaMo2
Space group Pm (No. 6), 4 atoms in the conventional cell
Cell: a = 2.915 Å, b = 4.550 Å, c = 5.349 Å, β = 102.01 °
Hf ×1 at 0.9814 0.0000 0.7537; neighbours 8 Mo at 2.76–3.39 Å, 4 Ta at 2.89–3.19 Å, 2 Hf at 2.91 Å
Ta ×1 at 0.2773 0.5000 0.4925; neighbours 8 Mo at 2.75–3.46 Å, 4 Hf at 2.89–3.19 Å, 2 Ta at 2.91 Å
Mo ×1 at 0.7297 0.5000 0.0072; neighbours 6 Mo at 2.75–3.29 Å, 4 Ta at 2.75–3.46 Å, 4 Hf at 2.82–3.25 Å
Mo ×1 at 0.5116 0.0000 0.2466; neighbours 6 Mo at 2.75–3.29 Å, 4 Hf at 2.76–3.39 Å, 4 Ta at 2.78–3.27 Å
Volume 69.4 Å³ per formula unit, formation energy 0.006 eV/atom

* * *

HfMoTc2
Space group Fm-3m (No. 225), 16 atoms in the conventional cell
Cell: a = 6.330 Å
Hf ×4 at 0.0000 0.0000 0.5000
Tc ×8 at 0.7500 0.7500 0.7500
Mo ×4 at 0.0000 0.0000 0.0000
Volume 63.4 Å³ per formula unit, formation energy -0.309 eV/atom
Same arrangement of atoms: NaCd2In, TaRu2Al, LiNi2Si, Sc2OsAl

HfTiMo4
Space group F-43m (No. 216), 24 atoms in the conventional cell
Cell: a = 7.458 Å
Hf ×4 at 0.2500 0.7500 0.2500
Ti ×4 at 0.5000 0.0000 0.5000
Mo ×16 at 0.8749 0.8749 0.3749
Volume 103.7 Å³ per formula unit, formation energy -0.054 eV/atom
Same arrangement of atoms: MgYNi4, TbHoCo4, PrNdAl4, LaCeRu4

Hf2MoZn
Space group P4/mmm (No. 123), 4 atoms in the conventional cell
Cell: a = 4.574 Å, c = 3.424 Å
Hf ×2 at 0.5000 0.0000 0.0000
Zn ×1 at 0.0000 0.0000 0.5000
Mo ×1 at 0.5000 0.5000 0.5000
Volume 71.7 Å³ per formula unit, formation energy -0.126 eV/atom
Same arrangement of atoms: Sc2CoNi, Zr2TcNi

Hf3N4
Space group Pnma (No. 62), 28 atoms in the conventional cell
Cell: a = 9.726 Å, b = 3.238 Å, c = 10.693 Å
Hf ×4 at 0.0687 0.7500 0.8756
Hf ×4 at 0.1078 0.7500 0.4074
Hf ×4 at 0.2285 0.7500 0.1475
N ×4 at 0.0076 0.7500 0.2252
N ×4 at 0.1031 0.2500 0.5301
N ×4 at 0.1423 0.2500 0.0177
N ×4 at 0.2373 0.2500 0.2861
Volume 84.2 Å³ per formula unit, formation energy -1.763 eV/atom